# Crystal structure (calculated, ±3 kJ/mol per atom)

Ni5O4
Space group Cmmm (No. 65), 18 atoms in the conventional cell
Cell: a = 4.082 Å, b = 11.553 Å, c = 4.053 Å
Ni ×4 at 0.5000 0.3560 0.5000
Ni ×4 at 0.0000 0.3378 0.0000
Ni ×2 at 0.5000 0.0000 0.5000
O ×4 at 0.0000 0.1634 0.0000
O ×4 at 0.5000 0.1585 0.5000
Volume 95.6 Å³ per formula unit, formation energy -701 kJ/mol